Crystal structure (computed, ±0.03 eV/atom)

Na7CaIn3Si3S3O24
Space group P1 (No. 1), 123 atoms in the conventional cell
Cell: a = 8.937 Å, b = 9.115 Å, c = 21.902 Å, α = 88.41 °, β = 88.92 °, γ = 60.79 °
Na: neighbours 5 to 8 O at 2.17–3.04 Å
Ca: neighbours 7 O at 2.24–2.72 Å
In: neighbours 6 to 7 O at 2.00–2.77 Å
Si: neighbours 4 O at 1.59–1.67 Å
S: neighbours 4 O at 1.45–1.52 Å
O: neighbours 0 to 1 S at 1.45–1.52 Å, 0 to 3 Na at 2.17–3.04 Å, 0 to 1 Ca at 2.24–2.72 Å, 0 to 1 Si at 1.59–1.67 Å, 0 to 2 In at 2.00–2.77 Å
Volume 518.8 Å³ per formula unit, formation energy -2.288 eV/atom

---

Crystal structures

### Na8Ca2In2Si3S3O24
Space group P1 (No. 1), 126 atoms in the conventional cell
Cell: a = 9.029 Å, b = 9.160 Å, c = 22.513 Å, α = 87.68 °, β = 86.93 °, γ = 60.79 °
Na: neighbours 4 to 8 O at 2.23–3.05 Å
Ca: neighbours 6 to 7 O at 2.17–2.72 Å
In: neighbours 5 to 6 O at 2.00–2.59 Å
Si: neighbours 4 O at 1.59–1.67 Å
S: neighbours 4 O at 1.46–1.50 Å
O: neighbours 0 to 1 Si at 1.59–1.67 Å, 0 to 1 Ca at 2.17–2.72 Å, 1 to 4 Na at 2.23–3.05 Å, 0 to 1 S at 1.46–1.50 Å, 0 to 1 In at 2.00–2.59 Å
Volume 540.8 Å³ per formula unit, formation energy -2.366 eV/atom

### Na6Ca4In4SiS11O48
Space group P1 (No. 1), 222 atoms in the conventional cell
Cell: a = 8.851 Å, b = 15.212 Å, c = 22.551 Å, α = 90.30 °, β = 90.19 °, γ = 90.20 °
Na: neighbours 5 to 8 O at 2.25–3.04 Å
Ca: neighbours 6 to 8 O at 2.18–3.13 Å
In: neighbours 6 O at 1.97–2.25 Å
Si: neighbours 4 O at 1.59–1.65 Å
S: neighbours 4 O at 1.43–1.52 Å
O: neighbours 0 to 1 S at 1.43–1.52 Å, 0 to 1 In at 1.97–2.25 Å, 0 to 2 Ca at 2.18–3.13 Å, 0 to 3 Na at 2.25–3.04 Å, 0 to 1 Si at 1.59–1.65 Å
Volume 1012.1 Å³ per formula unit, formation energy -2.101 eV/atom

### Na10Ca4In4Si3S9O48
Space group P1 (No. 1), 234 atoms in the conventional cell
Cell: a = 9.003 Å, b = 15.466 Å, c = 22.445 Å, α = 87.81 °, β = 89.42 °, γ = 88.94 °
Na: neighbours 5 to 8 O at 2.15–3.05 Å
Ca: neighbours 6 to 7 O at 2.14–2.77 Å
In: neighbours 6 to 7 O at 1.96–2.76 Å
Si: neighbours 4 O at 1.58–1.68 Å
S: neighbours 4 O at 1.44–1.52 Å
O: neighbours 0 to 1 S at 1.44–1.52 Å, 0 to 3 Na at 2.15–3.05 Å, 0 to 1 Ca at 2.14–2.77 Å, 0 to 1 Si at 1.58–1.68 Å, 0 to 1 In at 1.96–2.76 Å
Volume 1040.8 Å³ per formula unit, formation energy -2.208 eV/atom

### SrCaInNbO6
Space group F-43m (No. 216), 40 atoms in the conventional cell
Cell: a = 8.091 Å
Sr ×4 at 0.0000 0.0000 0.0000
Ca ×4 at 0.5000 0.5000 0.5000
Nb ×4 at 0.2500 0.2500 0.2500
In ×4 at 0.2500 0.2500 0.7500
O ×24 at 0.0083 0.2500 0.2500
Volume 132.4 Å³ per formula unit, formation energy -2.837 eV/atom
Same arrangement of atoms: NiEuSnWO6, PrEuDySiO6, NaSrBiWO6, BaSrSmCrO6

### CaInZrNbO6
Space group F-43m (No. 216), 40 atoms in the conventional cell
Cell: a = 8.120 Å
Ca ×4 at 0.2500 0.7500 0.7500
Zr ×4 at 0.0000 0.5000 0.5000
Nb ×4 at 0.0000 0.0000 0.5000
In ×4 at 0.7500 0.7500 0.7500
O ×24 at 0.2563 0.0000 0.0000
Volume 133.9 Å³ per formula unit, formation energy -2.837 eV/atom
Same arrangement of atoms: KLaHfSnO6, BaCaGdBiO6, PrEuNbVO6, NaEuBiWO6

### Ca3In2O6
Space group Pmc2_1 (No. 26), 44 atoms in the conventional cell
Cell: a = 3.206 Å, b = 10.878 Å, c = 16.507 Å
Ca ×2 at 0.5000 0.3465 0.8589
Ca ×2 at 0.0000 0.3681 0.6511
Ca ×2 at 0.0000 0.3906 0.0453
Ca ×2 at 0.5000 0.8405 0.6434
Ca ×2 at 0.0000 0.8704 0.8535
Ca ×2 at 0.5000 0.8867 0.0468
In ×2 at 0.5000 0.3742 0.4531
In ×2 at 0.0000 0.4033 0.2731
In ×2 at 0.0000 0.8832 0.4586
In ×2 at 0.0000 0.9004 0.2351
O ×2 at 0.5000 0.2491 0.9957
O ×2 at 0.0000 0.2468 0.4883
O ×2 at 0.0000 0.3004 0.1682
O ×2 at 0.5000 0.2936 0.3332
O ×2 at 0.5000 0.4671 0.7450
O ×2 at 0.0000 0.4980 0.9064
O ×2 at 0.5000 0.4606 0.5666
O ×2 at 0.0000 0.7961 0.3406
O ×2 at 0.5000 0.7961 0.1743
O ×2 at 0.5000 0.9693 0.7548
O ×2 at 0.0000 0.9682 0.5810
O ×2 at 0.5000 0.9896 0.9268
Volume 143.9 Å³ per formula unit, formation energy -2.657 eV/atom

### CaIn2O4
Space group Fd-3m (No. 227), 56 atoms in the conventional cell, origin choice 2
Cell: a = 9.229 Å
Ca ×8 at 0.1250 0.6250 0.1250
In ×16 at 0.0000 0.0000 0.0000
O ×32 at 0.2357 0.0143 0.0143
Volume 98.3 Å³ per formula unit, formation energy -2.319 eV/atom
Same arrangement of atoms: Zn2PdO4, NiRh2S4, CoRh2S4, Co2NiS4

### Ca2In2O5
Space group Pnma (No. 62), 36 atoms in the conventional cell
Cell: a = 5.815 Å, b = 14.988 Å, c = 5.783 Å
Ca ×8 at 0.9398 0.1103 0.4837
In ×4 at 0.5000 0.0000 0.5000
In ×4 at 0.5741 0.7500 0.4540
O ×8 at 0.5527 0.1398 0.3900
O ×4 at 0.9262 0.7500 0.3796
O ×8 at 0.7987 0.5296 0.3019
Volume 126.0 Å³ per formula unit, formation energy -2.484 eV/atom